Polymorphs of AgLaNb2O7 (calculated, machine-learned potential, ±1.7 kcal/mol)

a) P4_2/mmc, 160.2 Å³ per formula unit, relative energy 0.0 kcal/mol
   La: 12 O at 2.65–2.74 Å
   Nb: 6 O at 1.78–2.24 Å
   Ag: 4 O at 2.34 Å
   O: 2 Nb at 1.98 Å, 2 La at 2.66 Å
   O: 1 Nb at 1.78 Å, 2 Ag at 2.34 Å
   O: 2 Nb at 2.24 Å, 4 La at 2.74 Å
   O: 2 Nb at 1.99 Å, 2 La at 2.65 Å
b) I-4m2, 160.2 Å³ per formula unit, relative energy 0.0 kcal/mol
   La: 12 O at 2.65–2.74 Å
   Nb: 6 O at 1.78–2.24 Å
   Ag: 4 O at 2.34 Å
   O: 1 Nb at 1.78 Å, 2 Ag at 2.34 Å
   O: 2 Nb at 1.98 Å, 2 La at 2.67 Å
   O: 2 Nb at 1.99 Å, 2 La at 2.65 Å
   O: 2 Nb at 2.24 Å, 4 La at 2.74 Å

Polymorphs of K4Ag2MgNb2S8 (±7 meV/atom)

1) C2, 464.7 Å³ per formula unit, relative energy 44 meV/atom; a = 5.809 Å, b = 13.069 Å, c = 12.458 Å, β = 100.7 °
   K: 5 to 6 S at 3.02–3.67 Å
   Mg: 4 S at 2.51 Å
   Nb: 4 S at 2.29–2.42 Å
   Ag: 4 S at 2.52–2.69 Å
   S: 1 Nb at 2.29–2.42 Å, 0 to 1 Mg at 2.51 Å, 1 Ag at 2.52–2.69 Å, 2 to 4 K at 3.02–3.67 Å
2) C2, 445.1 Å³ per formula unit, relative energy 0 meV/atom; a = 6.012 Å, b = 22.529 Å, c = 7.050 Å, β = 111.2 °
   K: 8 S at 3.16–3.95 Å
   Mg: 4 S at 2.42 Å
   Nb: 4 S at 2.28–2.40 Å
   Ag: 4 S at 2.53–2.69 Å
   S: 1 Nb at 2.28–2.40 Å, 1 Ag at 2.53–2.69 Å, 4 K at 3.16–3.95 Å, 0 to 1 Mg at 2.42 Å

Crystal structure (±0.7 kcal/mol per atom)

Ag2Cr3NbS8
Space group Pmn2_1 (No. 31), 28 atoms in the conventional cell
Cell: a = 3.445 Å, b = 11.181 Å, c = 12.893 Å
Nb ×2 at 0.0000 0.8454 0.6027; neighbours 6 S at 2.42–2.50 Å
Cr ×2 at 0.5000 0.6762 0.8932; neighbours 6 S at 2.35–2.49 Å
Cr ×2 at 0.0000 0.7869 0.1118; neighbours 6 S at 2.35–2.44 Å
Cr ×2 at 0.5000 0.6705 0.4035; neighbours 6 S at 2.36–2.44 Å
Ag ×2 at 0.5000 0.5025 0.6831; neighbours 8 S at 2.76–3.08 Å
Ag ×2 at 0.5000 0.0117 0.3120; neighbours 5 S at 2.42–3.17 Å
S ×2 at 0.0000 0.7264 0.2887; neighbours 3 Cr at 2.36–2.38 Å, 1 Ag at 2.90 Å
S ×2 at 0.5000 0.7750 0.7200; neighbours 2 Nb at 2.42 Å, 1 Cr at 2.49 Å, 3 Ag at 3.08–3.17 Å
S ×2 at 0.5000 0.6476 0.0740; neighbours 3 Cr at 2.35–2.37 Å, 2 Ag at 2.79 Å
S ×2 at 0.0000 0.8163 0.9312; neighbours 3 Cr at 2.35–2.38 Å, 1 Ag at 2.46 Å
S ×2 at 0.0000 0.6382 0.5303; neighbours 2 Cr at 2.40 Å, 1 Nb at 2.50 Å, 2 Ag at 3.03 Å
S ×2 at 0.5000 0.8731 0.4668; neighbours 1 Cr at 2.41 Å, 2 Nb at 2.48 Å, 1 Ag at 2.53 Å
S ×2 at 0.0000 0.5376 0.8479; neighbours 3 Cr at 2.39–2.44 Å, 2 Ag at 2.76 Å
S ×2 at 0.5000 0.9395 0.1350; neighbours 1 Ag at 2.42 Å, 1 Nb at 2.44 Å, 2 Cr at 2.44 Å
Volume 248.3 Å³ per formula unit, formation energy -229 kcal/mol

Polymorphs of AgNbO3 (±3 kJ/mol)

a) Cm, 61.9 Å³ per formula unit, energy above the lowest 10.2 kJ/mol; a = 5.593 Å, b = 5.580 Å, c = 3.965 Å, β = 90.2 °
   Nb: 6 O at 1.87–2.11 Å
   Ag: 3 O at 2.65–2.67 Å
   O: 2 Nb at 1.87–2.11 Å, 1 Ag at 2.65–2.67 Å
b) P1, 66.3 Å³ per formula unit, energy above the lowest 31.7 kJ/mol; a = 3.055 Å, b = 3.920 Å, c = 5.582 Å, α = 82.8 °, β = 89.5 °, γ = 90.0 °
   Nb: 6 O at 1.81–2.11 Å
   Ag: 4 O at 2.17–2.75 Å
   O: 2 Nb at 1.81–2.11 Å, 0 to 2 Ag at 2.17–2.75 Å
c) Pbcm, 60.3 Å³ per formula unit, energy above the lowest 0.0 kJ/mol; a = 5.542 Å, b = 5.614 Å, c = 15.494 Å
   Nb: 6 O at 1.86–2.16 Å
   Ag: 5 to 8 O at 2.40–2.74 Å
   O: 2 Nb at 1.86–2.16 Å, 1 to 3 Ag at 2.40–2.74 Å
d) Pm, 66.3 Å³ per formula unit, energy above the lowest 31.7 kJ/mol; a = 3.919 Å, b = 3.055 Å, c = 5.582 Å, β = 97.2 °
   Nb: 6 O at 1.81–2.11 Å
   Ag: 4 O at 2.17–2.75 Å
   O: 2 Nb at 1.81–2.11 Å, 0 to 2 Ag at 2.17–2.75 Å
e) P2_1, 60.4 Å³ per formula unit, energy above the lowest 0.6 kJ/mol; a = 5.557 Å, b = 5.614 Å, c = 7.751 Å, β = 90.0 °
   Nb: 6 O at 1.86–2.17 Å
   Ag: 4 to 8 O at 2.40–2.75 Å
   O: 2 Nb at 1.86–2.17 Å, 2 Ag at 2.40–2.75 Å
f) Pmc2_1, 60.7 Å³ per formula unit, energy above the lowest 1.7 kJ/mol; a = 3.902 Å, b = 5.578 Å, c = 5.579 Å
   Nb: 6 O at 1.86–2.18 Å
   Ag: 6 O at 2.51–2.66 Å
   O: 2 Nb at 1.86–2.18 Å, 2 Ag at 2.51–2.66 Å